# Relaxed crystal structures (computed, ±5 kJ/mol per atom)

### CrPO4
Space group Pnma (No. 62), 24 atoms in the conventional cell
Cell: a = 9.683 Å, b = 5.583 Å, c = 4.665 Å
Cr ×4; neighbours 6 O at 1.91–2.04 Å
P ×4; neighbours 4 O at 1.50–1.58 Å
O ×4; neighbours 1 P at 1.50 Å, 1 Cr at 1.91 Å
O ×8; neighbours 1 P at 1.58 Å, 2 Cr at 2.01–2.04 Å
O ×4; neighbours 1 P at 1.50 Å, 1 Cr at 1.94 Å
Volume 63.0 Å³ per formula unit, formation energy -1419 kJ/mol

### Sm5Rh15B4
Space group P4/mmm (No. 123), 24 atoms in the conventional cell
Cell: a = 4.180 Å, c = 20.475 Å
Sm ×2; neighbours 12 Rh at 2.87–2.96 Å, 4 B at 3.51 Å, 6 Sm at 3.94–4.18 Å
Sm ×2; neighbours 12 Rh at 2.94–2.96 Å, 6 Sm at 4.12–4.18 Å
Sm ×1; neighbours 12 Rh at 2.95 Å, 6 Sm at 4.15–4.18 Å
B ×2; neighbours 6 Rh at 2.03–2.18 Å, 4 Sm at 3.51 Å
B ×2; neighbours 6 Rh at 2.09–2.11 Å
Rh ×2; neighbours 1 B at 2.03 Å, 8 Rh at 2.77–3.04 Å, 4 Sm at 2.96 Å
Rh ×2; neighbours 2 B at 2.09–2.18 Å, 8 Rh at 2.90–2.98 Å, 4 Sm at 2.96 Å
Rh ×1; neighbours 2 B at 2.11 Å, 8 Rh at 2.95 Å, 4 Sm at 2.96 Å
Rh ×2; neighbours 8 Rh at 2.77–2.96 Å, 4 Sm at 2.87 Å
Rh ×4; neighbours 2 B at 2.10 Å, 8 Rh at 2.90–3.04 Å, 4 Sm at 2.93 Å
Rh ×4; neighbours 2 B at 2.09 Å, 4 Sm at 2.94 Å, 8 Rh at 2.95–2.98 Å
Volume 357.8 Å³ per formula unit, formation energy -1569 kJ/mol

### Pb5Zr2Ti3O15
Space group P1 (No. 1), 25 atoms in the conventional cell
Cell: a = 5.387 Å, b = 5.432 Å, c = 15.449 Å, α = 96.95 °, β = 99.59 °, γ = 94.49 °
Zr ×1; neighbours 5 O at 1.95–2.10 Å
Zr ×1; neighbours 5 O at 1.96–2.12 Å
Ti ×1; neighbours 4 O at 1.76–1.86 Å
Ti ×1; neighbours 4 O at 1.78–1.90 Å
Ti ×1; neighbours 5 O at 1.81–2.03 Å
Pb ×1; neighbours 5 O at 2.30–3.01 Å
Pb ×1; neighbours 3 O at 2.20–2.33 Å
Pb ×1; neighbours 3 O at 2.20–2.31 Å
Pb ×1; neighbours 4 O at 2.20–2.53 Å
Pb ×1; neighbours 6 O at 2.30–2.97 Å
O ×1; neighbours 1 Zr at 1.95 Å, 2 Pb at 2.31–2.44 Å
O ×1; neighbours 2 Zr at 2.00–2.10 Å, 1 Pb at 2.40 Å
O ×1; neighbours 1 Ti at 1.81 Å, 1 Zr at 2.05 Å
O ×1; neighbours 1 Ti at 1.79 Å, 1 Pb at 2.20 Å
O ×1; neighbours 1 Ti at 1.89 Å, 2 Pb at 2.24–2.30 Å
O ×1; neighbours 1 Ti at 1.92 Å, 1 Zr at 2.03 Å, 1 Pb at 2.36 Å
O ×1; neighbours 1 Ti at 1.81 Å, 1 Zr at 2.07 Å, 1 Pb at 2.97 Å
O ×1; neighbours 1 Zr at 1.96 Å, 2 Pb at 2.20–2.73 Å
O ×1; neighbours 1 Ti at 1.86 Å, 2 Pb at 2.31–2.33 Å
O ×1; neighbours 2 Ti at 1.83–2.03 Å, 2 Pb at 2.41–2.83 Å
O ×1; neighbours 2 Ti at 1.89 Å, 1 Pb at 2.53 Å
O ×1; neighbours 2 Zr at 2.06–2.09 Å, 1 Pb at 2.30 Å
O ×1; neighbours 1 Ti at 1.84 Å, 1 Zr at 2.12 Å, 2 Pb at 2.26–3.01 Å
O ×1; neighbours 1 Ti at 1.76 Å, 1 Pb at 2.21 Å
O ×1; neighbours 1 Ti at 1.78 Å, 2 Pb at 2.20–2.63 Å
Volume 440.2 Å³ per formula unit, formation energy -5728 kJ/mol

### KNd
Space group P-6m2 (No. 187), 2 atoms in the conventional cell
Cell: a = 3.712 Å, c = 7.217 Å
K ×1; neighbours 6 K at 3.71 Å, 6 Nd at 4.20 Å
Nd ×1; neighbours 6 Nd at 3.71 Å, 6 K at 4.20 Å
Volume 86.1 Å³ per formula unit, formation energy 92 kJ/mol

### VO2
Space group C2/m (No. 12), 24 atoms in the conventional cell
Cell: a = 9.037 Å, b = 5.812 Å, c = 4.501 Å, β = 92.94 °
V ×4; neighbours 6 O at 1.84–2.13 Å, 1 V at 2.44 Å
V ×4; neighbours 6 O at 1.70–2.17 Å
O ×4; neighbours 3 V at 1.84–2.17 Å
O ×4; neighbours 3 V at 1.70–2.13 Å
O ×8; neighbours 3 V at 1.85–1.97 Å
Volume 29.5 Å³ per formula unit, formation energy -719 kJ/mol

### Li2CuCr3O8
Space group C2 (No. 5), 28 atoms in the conventional cell
Cell: a = 9.979 Å, b = 5.726 Å, c = 5.689 Å, β = 122.06 °
Li ×4; neighbours 4 O at 1.92–1.98 Å
Cr ×4; neighbours 6 O at 1.78–1.97 Å
Cr ×2; neighbours 6 O at 1.88–1.96 Å
Cu ×2; neighbours 6 O at 1.96–2.26 Å
O ×4; neighbours 3 Cr at 1.96 Å, 1 Li at 1.96 Å
O ×4; neighbours 2 Cr at 1.88–1.96 Å, 1 Cu at 1.97 Å, 1 Li at 1.98 Å
O ×4; neighbours 2 Cr at 1.78–1.97 Å, 1 Li at 1.92 Å, 1 Cu at 2.26 Å
O ×4; neighbours 2 Cr at 1.90–1.93 Å, 1 Cu at 1.96 Å, 1 Li at 1.98 Å
Volume 137.8 Å³ per formula unit, formation energy -2578 kJ/mol

* * *

# Relaxed crystal structure (±0.03 eV/atom)

NiSc7Br12
Space group R-3 (No. 148), 60 atoms in the conventional cell
Cell: a = 13.750 Å, c = 9.433 Å
Sc ×3 at 0.0000 0.0000 0.5000; neighbours 6 Br at 2.72 Å
Sc ×18 at 0.9552 0.8378 0.1479; neighbours 5 Br at 2.71–2.89 Å
Ni ×3 at 0.0000 0.0000 0.0000
Br ×18 at 0.7480 0.1017 0.3268; neighbours 3 Sc at 2.71–2.89 Å
Br ×18 at 0.1299 0.9486 0.3346; neighbours 3 Sc at 2.72–2.77 Å
Volume 514.8 Å³ per formula unit, formation energy -1.677 eV/atom